Relaxed crystal structure (calculated, machine-learned potential, ±0.03 eV per atom)

### MnCr3P4O16
Space group Pm (No. 6), 24 atoms in the conventional cell
Cell: a = 4.685 Å, b = 5.649 Å, c = 9.650 Å, β = 90.84 °
Mn ×1 at 0.9276 0.0000 0.2750; neighbours 6 O at 1.84–2.20 Å
Cr ×1 at 0.5553 0.0000 0.7698; neighbours 6 O at 1.91–2.05 Å
Cr ×1 at 0.4448 0.5000 0.2279; neighbours 6 O at 1.93–2.03 Å
Cr ×1 at 0.0538 0.5000 0.7312; neighbours 6 O at 1.90–2.04 Å
P ×1 at 0.8828 0.5000 0.4122; neighbours 4 O at 1.50–1.57 Å
P ×1 at 0.6214 0.5000 0.9133; neighbours 4 O at 1.50–1.58 Å
P ×1 at 0.3851 0.0000 0.0888; neighbours 4 O at 1.51–1.55 Å
P ×1 at 0.1104 0.0000 0.5882; neighbours 4 O at 1.50–1.57 Å
O ×1 at 0.8219 0.5000 0.5648; neighbours 1 P at 1.50 Å, 1 Cr at 1.93 Å
O ×2 at 0.7240 0.2923 0.3356; neighbours 1 P at 1.57 Å, 1 Mn at 2.00 Å, 1 Cr at 2.03 Å
O ×1 at 0.7944 0.0000 0.6113; neighbours 1 P at 1.50 Å, 1 Cr at 1.91 Å
O ×1 at 0.7074 0.0000 0.1155; neighbours 1 P at 1.53 Å, 1 Mn at 1.84 Å
O ×2 at 0.7723 0.2902 0.8348; neighbours 1 P at 1.58 Å, 2 Cr at 2.02–2.04 Å
O ×1 at 0.6886 0.5000 0.0658; neighbours 1 P at 1.50 Å, 1 Cr at 1.95 Å
O ×1 at 0.3307 0.0000 0.9346; neighbours 1 P at 1.51 Å, 1 Cr at 1.92 Å
O ×2 at 0.2400 0.7871 0.1616; neighbours 1 P at 1.55 Å, 1 Cr at 1.99 Å, 1 Mn at 2.20 Å
O ×1 at 0.3041 0.5000 0.8880; neighbours 1 P at 1.50 Å, 1 Cr at 1.90 Å
O ×1 at 0.1976 0.5000 0.3858; neighbours 1 P at 1.50 Å, 1 Cr at 1.93 Å
O ×2 at 0.2668 0.7903 0.6648; neighbours 1 P at 1.57 Å, 2 Cr at 2.03–2.05 Å
O ×1 at 0.1680 0.0000 0.4343; neighbours 1 P at 1.51 Å, 1 Mn at 1.89 Å
Volume 255.4 Å³ per formula unit, formation energy -58.11 eV per formula unit